# Relaxed crystal structures (computed, ±1.2 kcal/mol per atom)

### VPtIn
Space group F-43m (No. 216), 12 atoms in the conventional cell
Cell: a = 6.053 Å
V ×4 at 0.2500 0.7500 0.7500
In ×4 at 0.5000 0.5000 0.5000
Pt ×4 at 0.0000 0.0000 0.0000
Volume 55.4 Å³ per formula unit, formation energy 8 kcal/mol
Same arrangement of atoms: MnRhSb, LiZnP, TiRhBi, VNiAl

---

### La2CrO6
Space group P1 (No. 1), 9 atoms in the conventional cell
Cell: a = 5.214 Å, b = 5.319 Å, c = 5.386 Å, α = 62.69 °, β = 64.10 °, γ = 64.23 °
La ×1 at 0.2507 0.2476 0.2458
La ×1 at 0.7424 0.7444 0.7338
Cr ×1 at 0.0075 0.9866 0.9818
O ×1 at 0.8318 0.7099 0.2261
O ×1 at 0.7057 0.2263 0.8368
O ×1 at 0.2251 0.8325 0.6987
O ×1 at 0.1551 0.3044 0.8048
O ×1 at 0.7740 0.1580 0.3179
O ×1 at 0.3078 0.7905 0.1543
Volume 114.1 Å³ per formula unit, formation energy -564 kcal/mol

* * *

# Relaxed crystal structure (±0.03 eV/atom)

### CuLaTeO
Space group P4/nmm (No. 129), 8 atoms in the conventional cell, origin choice 2
Cell: a = 4.155 Å, c = 9.288 Å
La ×2 at 0.2500 0.2500 0.1273; neighbours 4 O at 2.39 Å, 5 Te at 3.45–4.18 Å, 4 Cu at 4.04 Å
Cu ×2 at 0.7500 0.2500 0.5000; neighbours 4 Te at 2.65 Å, 4 Cu at 2.94 Å, 4 La at 4.04 Å
Te ×2 at 0.2500 0.2500 0.6774; neighbours 4 Cu at 2.65 Å, 5 La at 3.45–4.18 Å
O ×2 at 0.7500 0.2500 0.0000; neighbours 4 La at 2.39 Å
Volume 80.2 Å³ per formula unit, formation energy -2.146 eV/atom
Same arrangement of atoms: LaMnSbO, CeMnSbO